Relaxed crystal structure (calculated, ±0.7 kcal/mol per atom)

### LiNb3Cl8
Space group Cmce (No. 64), 96 atoms in the conventional cell
Cell: a = 12.714 Å, b = 13.115 Å, c = 13.347 Å
Li ×8 at 0.0000 0.0811 0.4126
Nb ×8 at 0.0000 0.4083 0.6236
Nb ×8 at 0.1619 0.0000 0.0000
Nb ×8 at 0.0000 0.8740 0.0906
Cl ×16 at 0.8107 0.1107 0.1441
Cl ×8 at 0.3666 0.0000 0.0000
Cl ×8 at 0.0000 0.7064 0.2077
Cl ×8 at 0.0000 0.0412 0.7455
Cl ×16 at 0.6898 0.8517 0.3919
Cl ×8 at 0.0000 0.7415 0.9596
Volume 278.2 Å³ per formula unit, formation energy -437 kcal/mol